Crystal structures (computed, ±3 kJ/mol per atom)

### RbSrI3
Space group Cmcm (No. 63), 20 atoms in the conventional cell
Cell: a = 4.725 Å, b = 15.534 Å, c = 11.940 Å
Rb ×4 at 0.0000 0.2495 0.2500; neighbours 8 I at 3.59–4.05 Å
Sr ×4 at 0.0000 0.5000 0.0000; neighbours 6 I at 3.21–3.27 Å
I ×8 at 0.5000 0.3609 0.0569; neighbours 2 Sr at 3.27 Å, 3 Rb at 3.73–4.05 Å
I ×4 at 0.5000 0.0755 0.2500; neighbours 2 Sr at 3.21 Å, 2 Rb at 3.59 Å
Volume 219.1 Å³ per formula unit, formation energy -909 kJ/mol

---

### Rb3TlI6
Space group Fm-3m (No. 225), 40 atoms in the conventional cell
Cell: a = 12.526 Å
Rb ×8 at 0.2500 0.2500 0.7500; neighbours 12 I at 4.43 Å
Rb ×4 at 0.5000 0.0000 0.0000; neighbours 6 I at 3.34 Å
Tl ×4 at 0.5000 0.5000 0.0000; neighbours 6 I at 2.92 Å
I ×24 at 0.2331 0.5000 0.5000; neighbours 1 Tl at 2.92 Å, 5 Rb at 3.34–4.43 Å
Volume 491.3 Å³ per formula unit, formation energy -996 kJ/mol

---

### RbTlI3
Space group Fm-3m (No. 225), 40 atoms in the conventional cell
Cell: a = 12.162 Å
Rb ×8 at 0.7500 0.7500 0.2500; neighbours 12 I at 4.30 Å
Tl ×4 at 0.0000 0.0000 0.0000; neighbours 6 I at 3.13 Å
Tl ×4 at 0.0000 0.5000 0.0000; neighbours 6 I at 2.95 Å
I ×24 at 0.7427 0.5000 0.5000; neighbours 2 Tl at 2.95–3.13 Å, 4 Rb at 4.30 Å
Volume 224.9 Å³ per formula unit, formation energy -417 kJ/mol